Crystal structures of NdSi2 (calculated, machine-learned potential, ±7 meV/atom)

A) Fd-3m, 54.8 Å³ per formula unit, energy above the lowest 292 meV/atom; a = 7.599 Å; origin choice 2
   Nd (0.875, 0.875, 0.875): 12 Si at 3.15 Å, 4 Nd at 3.29 Å
   Si (0.000, 0.000, 0.500): 6 Nd at 3.15 Å
B) I4_1/amd, 59.7 Å³ per formula unit, energy above the lowest 0 meV/atom; a = 4.182 Å, c = 13.659 Å; origin choice 2
   Nd (0.000, 0.250, 0.875): 12 Si at 3.08–3.18 Å, 8 Nd at 4.00–4.18 Å
   Si (0.500, 0.250, 0.210): 3 Si at 2.31–2.36 Å, 6 Nd at 3.08–3.18 Å

* * *

Crystal structures of Nd2SiS5 (±1.2 kcal/mol)

A) P2_1/c, 173.6 Å³ per formula unit, relative energy 0.0 kcal/mol; a = 7.439 Å, b = 12.366 Å, c = 7.703 Å, β = 101.5 °
   Nd (0.837, 0.834, 0.365): 9 S at 2.83–3.26 Å
   Nd (0.761, 0.405, 0.457): 8 S at 2.76–3.06 Å
   Si (0.668, 0.117, 0.407): 4 S at 2.10–2.14 Å
   S (0.829, 0.472, 0.117): 1 Si at 2.11 Å, 3 Nd at 2.88–3.10 Å
   S (0.873, 0.204, 0.304): 1 Si at 2.14 Å, 4 Nd at 2.94–3.16 Å
   S (0.471, 0.229, 0.451): 1 Si at 2.10 Å, 3 Nd at 3.03–3.26 Å
   S (0.861, 0.880, 0.999): 4 Nd at 2.76–2.91 Å
   S (0.422, 0.497, 0.283): 1 Si at 2.10 Å, 3 Nd at 2.84–2.90 Å
B) P2_1/c, 207.9 Å³ per formula unit, relative energy 42.1 kcal/mol; a = 8.580 Å, b = 8.111 Å, c = 11.953 Å, β = 91.8 °
   Nd (0.992, 0.074, 0.338): 6 S at 2.66–3.00 Å
   Nd (0.755, 0.068, 0.996): 7 S at 2.71–3.02 Å
   Si (0.463, 0.300, 0.795): 3 S at 2.02 Å
   S (0.976, 0.909, 0.132): 4 Nd at 2.75–2.82 Å
   S (0.551, 0.711, 0.547): 1 Si at 2.04 Å, 2 Nd at 2.90–2.94 Å
   S (0.734, 0.846, 0.799): 1 Si at 2.03 Å, 2 Nd at 2.97 Å
   S (0.826, 0.391, 0.028): 3 Nd at 2.66–2.73 Å
   S (0.675, 0.143, 0.235): 1 Si at 2.02 Å, 2 Nd at 3.00–3.02 Å

* * *

Crystal structures of Nd3SnN (±0.8 kcal/mol)

1) Imm2, 128.0 Å³ per formula unit, relative energy 21.1 kcal/mol
   Nd: 2 N at 2.51 Å, 8 Nd at 3.37–3.98 Å, 4 Sn at 3.39–4.13 Å
   Nd: 2 N at 2.38 Å, 8 Nd at 3.37–3.86 Å, 4 Sn at 3.45–4.07 Å
   Nd: 1 N at 2.22 Å, 4 Sn at 3.31 Å, 8 Nd at 3.56–3.98 Å
   Sn: 12 Nd at 3.31–4.13 Å
   N: 5 Nd at 2.22–2.51 Å

2) Pm-3m, 119.3 Å³ per formula unit, relative energy 0.0 kcal/mol
   Nd: 2 N at 2.46 Å, 4 Sn at 3.48 Å, 8 Nd at 3.48 Å
   Sn: 12 Nd at 3.48 Å
   N: 6 Nd at 2.46 Å